Relaxed crystal structures (computed, ±5 kJ/mol per atom)

### Tb8Rh5C12
Space group C2/m (No. 12), 50 atoms in the conventional cell
Cell: a = 27.795 Å, b = 3.551 Å, c = 7.346 Å, β = 94.08 °
Tb ×4 at 0.7054 0.0000 0.1168; neighbours 9 C at 2.43–2.78 Å, 2 Rh at 3.07 Å, 10 Tb at 3.55–4.69 Å
Tb ×4 at 0.6988 0.0000 0.6095; neighbours 9 C at 2.35–2.90 Å, 2 Rh at 3.10 Å, 10 Tb at 3.55–4.65 Å
Tb ×4 at 0.5877 0.0000 0.8311; neighbours 6 C at 2.58–2.66 Å, 6 Rh at 2.89–3.33 Å, 7 Tb at 3.55–3.99 Å
Tb ×4 at 0.5470 0.0000 0.2994; neighbours 6 C at 2.62–3.27 Å, 6 Rh at 2.82–3.05 Å, 8 Tb at 3.55–4.69 Å
Rh ×2 at 0.0000 0.0000 0.0000; neighbours 2 C at 1.96 Å, 8 Tb at 3.05–3.33 Å, 2 Rh at 3.29 Å
Rh ×4 at 0.8896 0.0000 0.5045; neighbours 2 C at 2.00 Å, 1 Rh at 2.70 Å, 6 Tb at 2.82–3.14 Å
Rh ×4 at 0.8845 0.0000 0.8697; neighbours 2 C at 2.09–2.32 Å, 2 Rh at 2.70–3.29 Å, 6 Tb at 2.89–3.07 Å
C ×4 at 0.9778 0.0000 0.2469; neighbours 1 C at 1.29 Å, 1 Rh at 1.96 Å, 4 Tb at 2.58–2.62 Å
C ×4 at 0.9524 0.0000 0.3871; neighbours 1 C at 1.29 Å, 1 Rh at 2.00 Å, 6 Tb at 2.59–3.27 Å
C ×4 at 0.8316 0.0000 0.6521; neighbours 1 C at 1.33 Å, 2 Rh at 2.00–2.09 Å, 4 Tb at 2.71 Å
C ×4 at 0.7835 0.0000 0.6350; neighbours 1 C at 1.33 Å, 5 Tb at 2.35–2.60 Å
C ×4 at 0.8413 0.0000 0.1287; neighbours 1 C at 1.35 Å, 1 Rh at 2.32 Å, 6 Tb at 2.66–2.90 Å
C ×4 at 0.7929 0.0000 0.1326; neighbours 1 C at 1.35 Å, 5 Tb at 2.43–2.60 Å
Volume 361.6 Å³ per formula unit, formation energy -1081 kJ/mol

---

### W2Rh2C
Space group C2/m (No. 12), 10 atoms in the conventional cell
Cell: a = 4.586 Å, b = 3.110 Å, c = 9.383 Å, β = 103.27 °
Rh ×4 at 0.7885 0.5000 0.8644; neighbours 3 C at 2.04–2.10 Å, 9 Rh at 2.77–3.11 Å, 4 W at 2.79–3.67 Å
W ×4 at 0.6911 0.5000 0.3803; neighbours 10 W at 2.68–3.19 Å, 4 Rh at 2.79–3.67 Å
C ×2 at 0.0000 0.0000 0.0000; neighbours 6 Rh at 2.04–2.10 Å
Volume 65.1 Å³ per formula unit, formation energy 136 kJ/mol

---

### YRh3C
Space group Pm-3m (No. 221), 5 atoms in the conventional cell
Cell: a = 4.130 Å
Y ×1 at 0.5000 0.5000 0.5000; neighbours 12 Rh at 2.92 Å, 6 Y at 4.13 Å
Rh ×3 at 0.5000 0.0000 0.0000; neighbours 2 C at 2.07 Å, 4 Y at 2.92 Å, 8 Rh at 2.92 Å
C ×1 at 0.0000 0.0000 0.0000; neighbours 6 Rh at 2.07 Å
Volume 70.5 Å³ per formula unit, formation energy -250 kJ/mol

---

### Y8Rh5C12
Space group C2/m (No. 12), 50 atoms in the conventional cell
Cell: a = 27.787 Å, b = 3.519 Å, c = 7.333 Å, β = 94.09 °
Y ×4 at 0.7059 0.0000 0.1170; neighbours 9 C at 2.42–2.79 Å, 2 Rh at 3.07 Å, 10 Y at 3.52–4.71 Å
Y ×4 at 0.6994 0.0000 0.6092; neighbours 9 C at 2.34–2.89 Å, 2 Rh at 3.09 Å, 10 Y at 3.52–4.66 Å
Y ×4 at 0.5873 0.0000 0.8317; neighbours 6 C at 2.56–2.64 Å, 6 Rh at 2.88–3.31 Å, 7 Y at 3.52–3.98 Å
Y ×4 at 0.5469 0.0000 0.3001; neighbours 6 C at 2.61–3.26 Å, 6 Rh at 2.82–3.04 Å, 8 Y at 3.52–4.71 Å
Rh ×2 at 0.0000 0.0000 0.0000; neighbours 2 C at 1.95 Å, 8 Y at 3.04–3.31 Å, 4 Rh at 3.29–3.52 Å
Rh ×4 at 0.8894 0.0000 0.5031; neighbours 2 C at 2.00 Å, 3 Rh at 2.70–3.52 Å, 6 Y at 2.82–3.13 Å
Rh ×4 at 0.8843 0.0000 0.8694; neighbours 2 C at 2.08–2.32 Å, 4 Rh at 2.70–3.52 Å, 6 Y at 2.88–3.07 Å
C ×4 at 0.9777 0.0000 0.2465; neighbours 1 C at 1.29 Å, 1 Rh at 1.95 Å, 4 Y at 2.56–2.61 Å
C ×4 at 0.9525 0.0000 0.3877; neighbours 1 C at 1.29 Å, 1 Rh at 2.00 Å, 6 Y at 2.58–3.26 Å
C ×4 at 0.8318 0.0000 0.6530; neighbours 1 C at 1.33 Å, 2 Rh at 2.01–2.08 Å, 4 Y at 2.70 Å
C ×4 at 0.7837 0.0000 0.6345; neighbours 1 C at 1.33 Å, 5 Y at 2.34–2.58 Å
C ×4 at 0.8417 0.0000 0.1294; neighbours 1 C at 1.35 Å, 1 Rh at 2.32 Å, 6 Y at 2.64–2.89 Å
C ×4 at 0.7932 0.0000 0.1330; neighbours 1 C at 1.35 Å, 5 Y at 2.42–2.58 Å
Volume 357.6 Å³ per formula unit, formation energy -1148 kJ/mol

---

### YbRh3C
Space group Pm-3m (No. 221), 5 atoms in the conventional cell
Cell: a = 4.108 Å
Yb ×1 at 0.5000 0.5000 0.5000; neighbours 12 Rh at 2.91 Å, 6 Yb at 4.11 Å
Rh ×3 at 0.5000 0.0000 0.0000; neighbours 2 C at 2.05 Å, 4 Yb at 2.91 Å, 8 Rh at 2.91 Å
C ×1 at 0.0000 0.0000 0.0000; neighbours 6 Rh at 2.05 Å
Volume 69.3 Å³ per formula unit, formation energy -194 kJ/mol

---

### RuC
Space group Fm-3m (No. 225), 8 atoms in the conventional cell
Cell: a = 4.282 Å
Ru ×4 at 0.5000 0.0000 0.5000; neighbours 6 C at 2.14 Å, 12 Ru at 3.03 Å
C ×4 at 0.0000 0.0000 0.5000; neighbours 6 Ru at 2.14 Å
Volume 19.6 Å³ per formula unit, formation energy 181 kJ/mol

---

### RuC
Space group P-6m2 (No. 187), 2 atoms in the conventional cell
Cell: a = 2.897 Å, c = 2.677 Å
Ru ×1 at 0.3333 0.6667 0.5000; neighbours 6 C at 2.14 Å, 8 Ru at 2.68–2.90 Å
C ×1 at 0.0000 0.0000 0.0000; neighbours 6 Ru at 2.14 Å
Volume 19.5 Å³ per formula unit, formation energy 128 kJ/mol

---

### RuC
Space group F-43m (No. 216), 8 atoms in the conventional cell
Cell: a = 4.522 Å
Ru ×4 at 0.0000 0.5000 0.5000; neighbours 4 C at 1.96 Å, 12 Ru at 3.20 Å
C ×4 at 0.2500 0.7500 0.2500; neighbours 4 Ru at 1.96 Å
Volume 23.1 Å³ per formula unit, formation energy 113 kJ/mol